Relaxed crystal structures (computed, machine-learned potential, ±1.2 kcal/mol per atom)

BaZn2Si2
Space group I4/mmm (No. 139), 10 atoms in the conventional cell
Cell: a = 4.469 Å, c = 10.163 Å
Ba ×2 at 0.5000 0.5000 0.5000; neighbours 8 Zn at 3.38 Å, 10 Si at 3.39–3.87 Å, 4 Ba at 4.47 Å
Zn ×4 at 0.0000 0.5000 0.2500; neighbours 4 Si at 2.60 Å, 4 Ba at 3.38 Å
Si ×4 at 0.5000 0.5000 0.1197; neighbours 1 Si at 2.43 Å, 4 Zn at 2.60 Å, 5 Ba at 3.39–3.87 Å
Volume 101.5 Å³ per formula unit, formation energy -40 kcal/mol

Cs4Mn3O6
Space group P2 (No. 3), 52 atoms in the conventional cell
Cell: a = 12.126 Å, b = 8.240 Å, c = 12.327 Å, β = 117.22 °
Cs ×2 at 0.8474 0.0279 0.6626; neighbours 8 O at 2.88–3.69 Å
Cs ×2 at 0.6749 0.6092 0.3294; neighbours 6 O at 3.00–3.43 Å
Cs ×2 at 0.8372 0.3932 0.1811; neighbours 7 O at 2.98–3.92 Å
Cs ×2 at 0.8247 0.5451 0.6701; neighbours 6 O at 3.00–3.41 Å
Cs ×2 at 0.6531 0.1257 0.3379; neighbours 8 O at 2.88–3.72 Å
Cs ×2 at 0.8270 0.8877 0.1591; neighbours 6 O at 2.88–3.65 Å
Cs ×2 at 0.6726 0.2657 0.8408; neighbours 6 O at 2.88–3.64 Å
Cs ×2 at 0.3368 0.7592 0.1806; neighbours 7 O at 2.99–3.96 Å
Mn ×1 at 0.5000 0.6384 0.5000; neighbours 4 O at 2.02 Å, 2 Mn at 2.71–2.73 Å
Mn ×1 at 0.0000 0.3372 0.0000; neighbours 4 O at 2.02 Å, 2 Mn at 2.73 Å
Mn ×1 at 0.5000 0.3074 0.5000; neighbours 4 O at 1.88 Å, 2 Mn at 2.73–2.80 Å
Mn ×1 at 0.0000 0.6697 0.0000; neighbours 4 O at 1.87–1.90 Å, 2 Mn at 2.74–2.77 Å
Mn ×1 at 0.5000 0.1454 0.0000; neighbours 4 O at 1.87–1.90 Å, 2 Mn at 2.73–2.77 Å
Mn ×1 at 0.5000 0.8143 0.0000; neighbours 4 O at 2.02 Å, 2 Mn at 2.73 Å
Mn ×1 at 0.0000 0.5177 0.5000; neighbours 4 O at 2.02 Å, 2 Mn at 2.71–2.73 Å
Mn ×1 at 0.0000 0.8487 0.5000; neighbours 4 O at 1.88–1.90 Å, 2 Mn at 2.73–2.80 Å
Mn ×1 at 0.0000 0.1889 0.5000; neighbours 4 O at 1.88 Å, 2 Mn at 2.71–2.80 Å
Mn ×1 at 0.5000 0.4818 0.0000; neighbours 4 O at 1.87–1.90 Å, 2 Mn at 2.74–2.77 Å
Mn ×1 at 0.5000 0.9671 0.5000; neighbours 4 O at 1.89 Å, 2 Mn at 2.71–2.80 Å
Mn ×1 at 0.0000 0.0061 0.0000; neighbours 4 O at 1.87–1.91 Å, 2 Mn at 2.73–2.77 Å
O ×2 at 0.9007 0.0191 0.3986; neighbours 2 Mn at 1.90 Å, 5 Cs at 2.88–3.92 Å
O ×2 at 0.6000 0.1371 0.6007; neighbours 2 Mn at 1.90 Å, 5 Cs at 2.88–3.96 Å
O ×2 at 0.0735 0.8372 0.1168; neighbours 2 Mn at 1.90 Å, 4 Cs at 2.90–3.35 Å
O ×2 at 0.5307 0.4612 0.6236; neighbours 2 Mn at 1.88–2.02 Å, 5 Cs at 2.92–3.72 Å
O ×2 at 0.1276 0.5170 0.0698; neighbours 2 Mn at 1.87–2.03 Å, 4 Cs at 2.99–3.46 Å
O ×2 at 0.6253 0.8142 0.5257; neighbours 2 Mn at 1.89–2.02 Å, 5 Cs at 3.01–3.57 Å
O ×2 at 0.9696 0.1585 0.0958; neighbours 2 Mn at 1.87–2.02 Å, 4 Cs at 2.98–3.64 Å
O ×2 at 0.0298 0.6949 0.6233; neighbours 2 Mn at 1.88–2.02 Å, 5 Cs at 2.91–3.69 Å
O ×2 at 0.1256 0.3418 0.5269; neighbours 2 Mn at 1.88–2.02 Å, 5 Cs at 3.01–3.60 Å
O ×2 at 0.4258 0.3143 0.8835; neighbours 2 Mn at 1.90 Å, 4 Cs at 2.90–3.37 Å
O ×2 at 0.3722 0.6345 0.9312; neighbours 2 Mn at 1.87–2.03 Å, 4 Cs at 2.99–3.45 Å
O ×2 at 0.5289 0.9930 0.9032; neighbours 2 Mn at 1.87–2.02 Å, 4 Cs at 2.98–3.65 Å
Volume 273.8 Å³ per formula unit, formation energy -551 kcal/mol

SnGe3
Space group Pm-3m (No. 221), 4 atoms in the conventional cell
Cell: a = 4.352 Å
Sn ×1 at 0.0000 0.0000 0.0000; neighbours 12 Ge at 3.08 Å
Ge ×3 at 0.0000 0.5000 0.5000; neighbours 4 Sn at 3.08 Å
Volume 82.4 Å³ per formula unit, formation energy 35 kcal/mol

Ca3Y2Si3O12
Space group Ia-3d (No. 230), 160 atoms in the conventional cell
Cell: a = 12.502 Å
Ca ×24 at 0.1250 0.0000 0.2500; neighbours 8 O at 2.44–2.55 Å
Y ×16 at 0.0000 0.0000 0.0000; neighbours 6 O at 2.22 Å
Si ×24 at 0.3750 0.0000 0.2500; neighbours 4 O at 1.64 Å
O ×96 at 0.0859 0.1957 0.2915; neighbours 1 Si at 1.64 Å, 1 Y at 2.22 Å, 2 Ca at 2.44–2.55 Å
Volume 244.3 Å³ per formula unit, formation energy -1647 kcal/mol

NbNi
Space group R-3m (No. 166), 78 atoms in the conventional cell
Cell: a = 4.883 Å, c = 53.055 Å
Nb ×6 at 0.6667 0.3333 0.1086; neighbours 8 Nb at 2.59–3.09 Å, 6 Ni at 2.68 Å
Nb ×6 at 0.0000 0.0000 0.2736; neighbours 8 Nb at 2.59–3.12 Å, 6 Ni at 2.66 Å
Nb ×6 at 0.3333 0.6667 0.0849; neighbours 6 Ni at 2.75 Å, 9 Nb at 2.82–3.12 Å
Nb ×6 at 0.6667 0.3333 0.2488; neighbours 6 Ni at 2.76 Å, 9 Nb at 2.82–3.11 Å
Nb ×6 at 0.6667 0.3333 0.1605; neighbours 12 Ni at 2.70–2.95 Å, 4 Nb at 2.75–2.89 Å
Nb ×6 at 0.0000 0.0000 0.3273; neighbours 9 Ni at 2.81–3.03 Å, 7 Nb at 2.84–2.89 Å
Nb ×3 at 0.0000 0.0000 0.0000; neighbours 6 Ni at 2.56 Å, 6 Nb at 2.84 Å
Ni ×18 at 0.6617 0.8309 0.0399; neighbours 4 Ni at 2.41–2.48 Å, 8 Nb at 2.56–3.03 Å
Ni ×18 at 0.9995 0.4998 0.2040; neighbours 5 Ni at 2.43 Å, 7 Nb at 2.68–2.95 Å
Ni ×3 at 0.3333 0.6667 0.1667; neighbours 6 Ni at 2.43 Å, 6 Nb at 2.84 Å
Volume 28.1 Å³ per formula unit, formation energy -10 kcal/mol

Hf2Ni
Space group I4/mcm (No. 140), 12 atoms in the conventional cell
Cell: a = 6.397 Å, c = 5.199 Å
Hf ×8 at 0.8366 0.3366 0.0000; neighbours 4 Ni at 2.72 Å, 11 Hf at 2.96–3.38 Å
Ni ×4 at 0.5000 0.5000 0.2500; neighbours 2 Ni at 2.60 Å, 8 Hf at 2.72 Å
Volume 53.2 Å³ per formula unit, formation energy -23 kcal/mol

KLuMo2O8
Space group P-3m1 (No. 164), 12 atoms in the conventional cell
Cell: a = 5.883 Å, c = 7.214 Å
K ×1 at 0.0000 0.0000 0.0000; neighbours 12 O at 2.82–3.40 Å
Lu ×1 at 0.0000 0.0000 0.5000; neighbours 6 O at 2.19 Å
Mo ×2 at 0.3333 0.6667 0.2319; neighbours 4 O at 1.72–1.78 Å
O ×6 at 0.1680 0.8320 0.3109; neighbours 1 Mo at 1.78 Å, 1 Lu at 2.19 Å, 1 K at 2.82 Å
O ×2 at 0.3333 0.6667 0.9937; neighbours 1 Mo at 1.72 Å, 3 K at 3.40 Å
Volume 216.2 Å³ per formula unit, formation energy -697 kcal/mol

Sr4CaMn2Ga2O10
Space group P1 (No. 1), 19 atoms in the conventional cell
Cell: a = 6.168 Å, b = 6.419 Å, c = 8.532 Å, α = 72.98 °, β = 79.46 °, γ = 81.60 °
Sr ×1 at 0.5316 0.1135 0.8473; neighbours 6 O at 2.36–2.77 Å
Sr ×1 at 0.3136 0.7874 0.2466; neighbours 5 O at 2.34–2.67 Å
Sr ×1 at 0.2176 0.7653 0.6974; neighbours 6 O at 2.45–2.88 Å
Sr ×1 at 0.0731 0.4571 0.1074; neighbours 6 O at 2.30–2.74 Å
Ca ×1 at 0.6296 0.1863 0.3041; neighbours 4 O at 2.17–2.33 Å
Mn ×1 at 0.6457 0.5775 0.9136; neighbours 4 O at 2.02–2.08 Å
Mn ×1 at 0.0133 0.0514 0.9456; neighbours 5 O at 2.02–2.67 Å
Ga ×1 at 0.7256 0.6032 0.5128; neighbours 4 O at 1.81–1.93 Å
Ga ×1 at 0.1109 0.3520 0.5074; neighbours 4 O at 1.80–1.94 Å
O ×1 at 0.7644 0.2687 0.0317; neighbours 2 Mn at 2.04–2.10 Å, 1 Ca at 2.25 Å, 2 Sr at 2.66–2.77 Å
O ×1 at 0.2338 0.1293 0.0624; neighbours 1 Mn at 2.02 Å, 3 Sr at 2.30–2.36 Å
O ×1 at 0.8590 0.7999 0.9128; neighbours 2 Mn at 2.08–2.10 Å, 3 Sr at 2.63–2.68 Å
O ×1 at 0.3426 0.7300 0.9659; neighbours 2 Mn at 2.02–2.67 Å, 4 Sr at 2.48–2.72 Å
O ×1 at 0.5630 0.5018 0.7138; neighbours 1 Ga at 1.81 Å, 1 Mn at 2.07 Å, 2 Sr at 2.44–2.52 Å
O ×1 at 0.3163 0.3885 0.3242; neighbours 1 Ga at 1.80 Å, 1 Ca at 2.17 Å, 2 Sr at 2.45–2.49 Å
O ×1 at 0.1796 0.1520 0.6937; neighbours 1 Ga at 1.80 Å, 1 Mn at 2.16 Å, 2 Sr at 2.45–2.68 Å
O ×1 at 0.5571 0.8421 0.4115; neighbours 1 Ga at 1.81 Å, 1 Ca at 2.21 Å, 2 Sr at 2.36–2.88 Å
O ×1 at 0.8381 0.3609 0.4212; neighbours 2 Ga at 1.93–1.94 Å, 1 Ca at 2.33 Å, 1 Sr at 2.74 Å
O ×1 at 0.0210 0.6474 0.5163; neighbours 2 Ga at 1.89–1.92 Å, 2 Sr at 2.46–2.67 Å
Volume 316.0 Å³ per formula unit, formation energy -1132 kcal/mol


Relaxed crystal structures (±0.05 eV/atom)

ErPdSn
Space group P-62m (No. 189), 9 atoms in the conventional cell
Cell: a = 7.429 Å, c = 3.898 Å
Er ×3 at 0.4038 0.4038 0.0000
Sn ×3 at 0.7393 0.7393 0.5000
Pd ×2 at 0.6667 0.3333 0.5000
Pd ×1 at 0.0000 0.0000 0.0000
Volume 62.1 Å³ per formula unit, formation energy -1.062 eV/atom

---

Li8CoO5F
Space group P1 (No. 1), 30 atoms in the conventional cell
Cell: a = 5.477 Å, b = 5.480 Å, c = 10.714 Å, α = 89.75 °, β = 89.83 °, γ = 60.30 °
Li ×1 at 0.3181 0.9757 0.7713
Li ×1 at 0.3665 0.0160 0.1231
Li ×1 at 0.6403 0.9814 0.6204
Li ×1 at 0.6858 0.0246 0.2729
Li ×1 at 0.3344 0.3293 0.4141
Li ×1 at 0.3295 0.3340 0.9313
Li ×1 at 0.7079 0.3126 0.7714
Li ×1 at 0.6154 0.3680 0.1219
Li ×1 at 0.3827 0.6319 0.6228
Li ×1 at 0.0189 0.2963 0.2709
Li ×1 at 0.2889 0.6856 0.2721
Li ×1 at 0.9852 0.3828 0.6225
Li ×1 at 0.6696 0.6636 0.9141
Li ×1 at 0.6637 0.6693 0.4314
Li ×1 at 0.0154 0.6231 0.1206
Li ×1 at 0.9758 0.7111 0.7732
Co ×1 at 0.9998 0.0057 0.9875
Co ×1 at 0.0061 0.9997 0.4875
O ×1 at 0.3266 0.9954 0.9479
O ×1 at 0.6770 0.9984 0.4470
O ×1 at 0.3318 0.3348 0.2114
O ×1 at 0.0023 0.9999 0.6722
O ×1 at 0.9991 0.0020 0.1722
O ×1 at 0.6742 0.3192 0.9474
O ×1 at 0.9932 0.3271 0.4473
O ×1 at 0.3209 0.6745 0.4482
O ×1 at 0.6681 0.6651 0.7113
O ×1 at 0.0019 0.6753 0.9472
F ×1 at 0.3361 0.3308 0.7050
F ×1 at 0.6648 0.6667 0.2050
Volume 139.7 Å³ per formula unit, formation energy -2.075 eV/atom

---

MgCo2NiO6
Space group C2/m (No. 12), 20 atoms in the conventional cell
Cell: a = 12.309 Å, b = 2.841 Å, c = 5.782 Å, β = 104.92 °
Mg ×2 at 0.5000 0.5000 0.0000
Co ×4 at 0.3283 0.0000 0.1768
Ni ×2 at 0.5000 0.5000 0.5000
O ×4 at 0.3421 0.5000 0.3897
O ×4 at 0.5116 0.0000 0.7485
O ×4 at 0.6720 0.5000 0.0449
Volume 97.7 Å³ per formula unit, formation energy -1.454 eV/atom

---

Ba2Y5Cl19
Space group P2_1/c (No. 14), 52 atoms in the conventional cell
Cell: a = 7.200 Å, b = 9.008 Å, c = 26.925 Å, β = 91.61 °
Ba ×4 at 0.0439 0.9893 0.2607
Y ×4 at 0.0155 0.3227 0.0771
Y ×4 at 0.5179 0.8624 0.6514
Y ×2 at 0.5000 0.5000 0.5000
Cl ×2 at 0.0000 0.5000 0.0000
Cl ×4 at 0.9752 0.7889 0.8320
Cl ×4 at 0.5237 0.6611 0.5803
Cl ×4 at 0.5578 0.0787 0.7111
Cl ×4 at 0.7832 0.2710 0.8069
Cl ×4 at 0.3071 0.7054 0.4507
Cl ×4 at 0.8172 0.8963 0.9675
Cl ×4 at 0.2540 0.2896 0.2906
Cl ×4 at 0.8545 0.5496 0.1198
Cl ×4 at 0.3407 0.0491 0.5916
Volume 872.9 Å³ per formula unit, formation energy -2.651 eV/atom

---

KYS2
Space group R-3m (No. 166), 12 atoms in the conventional cell
Cell: a = 4.010 Å, c = 21.766 Å
K ×3 at 0.6667 0.3333 0.8333
Y ×3 at 0.0000 0.0000 0.0000
S ×6 at 0.0000 0.0000 0.7348
Volume 101.0 Å³ per formula unit, formation energy -2.207 eV/atom

---

TlNbO3
Space group Cm (No. 8), 10 atoms in the conventional cell
Cell: a = 5.730 Å, b = 5.715 Å, c = 4.147 Å, β = 90.42 °
Nb ×2 at 0.4769 0.0000 0.5326
Tl ×2 at 0.9882 0.0000 0.0194
O ×4 at 0.2621 0.7529 0.4863
O ×2 at 0.5064 0.0000 0.9763
Volume 67.9 Å³ per formula unit, formation energy -2.200 eV/atom